## Reactions of SO3 with oxides of the 3d metals (calculated, machine-learned potential, ±13 kJ/mol)

element  reaction           reaction energy per formula unit formed (kJ/mol)  change in volume (%)
Mn       MnO + SO3 = MnSO4  -233                                              -2.2
Co       CoO + SO3 = CoSO4  -206                                              -12.5
Ni       NiO + SO3 = NiSO4  -187                                              -9.2
Cu       CuO + SO3 = CuSO4  -161                                              -7.4
Zn       ZnO + SO3 = ZnSO4  -176                                              -9.8

---

## Reactions of Ga2O3 with oxides of the alkaline earth metals (±14 kJ/mol)

element: Ca, Sr, Ba
reaction: 2 CaO + Ga2O3 ⟶ Ca2Ga2O5, 2 SrO + Ga2O3 ⟶ Sr2Ga2O5, 2 BaO + Ga2O3 ⟶ Ba2Ga2O5
reaction energy per formula unit formed (kJ/mol): -34, -97, -22

---

## Reactions of I2O5 with oxides of group 13 (±0.2 eV)

| element | reaction | energy per formula unit of product (eV) | change in volume (%) |
| --- | --- | --- | --- |
| Al | Al2O3 + 3 I2O5 → 2 AlI3O9 | -0.72 | -0.2 |
| Ga | Ga2O3 + 3 I2O5 → 2 GaI3O9 | -0.67 | 0.6 |
| In | In2O3 + 3 I2O5 → 2 InI3O9 | -0.99 | 0.1 |
| Tl | Tl2O3 + 3 I2O5 → 2 TlI3O9 | -0.71 | 0.4 |

---

## Reactions of V2O5 with oxides of group 12 (±0.18 eV)

| element | reaction | energy per formula unit of product (eV) |
| --- | --- | --- |
| Zn | 2 ZnO + V2O5 -> Zn2V2O7 | -0.39 |
| Cd | 2 CdO + V2O5 -> Cd2V2O7 | -1.15 |
| Hg | 2 HgO + V2O5 -> Hg2V2O7 | -0.52 |

---

## Relaxed crystal structures (±0.03 eV/atom)

### MgBiO3
Space group Cm (No. 8), 10 atoms in the conventional cell
Cell: a = 6.425 Å, b = 4.910 Å, c = 4.179 Å, β = 90.27 °
Mg ×2 at 0.0154 0.0000 0.9922
Bi ×2 at 0.3725 0.0000 0.4760
O ×4 at 0.2840 0.2281 0.0150
O ×2 at 0.0440 0.0000 0.5017
Volume 65.9 Å³ per formula unit, formation energy -1.553 eV/atom

### Y7TmO12
Space group I2_12_12_1 (No. 24), 80 atoms in the conventional cell
Cell: a = 10.556 Å, b = 10.556 Å, c = 10.559 Å
Y ×4 at 0.5326 0.5000 0.2500
Y ×8 at 0.2507 0.7501 0.7505
Y ×4 at 0.2500 0.0325 0.0000
Y ×4 at 0.5000 0.2500 0.9670
Y ×4 at 0.5000 0.2500 0.4678
Y ×4 at 0.7500 0.9679 0.0000
Tm ×4 at 0.5328 0.0000 0.7500
O ×8 at 0.3901 0.1521 0.1197
O ×8 at 0.8487 0.1196 0.1103
O ×8 at 0.1519 0.1200 0.6092
O ×8 at 0.3813 0.1083 0.8472
O ×8 at 0.8800 0.8906 0.8484
O ×8 at 0.8918 0.8497 0.1207
Volume 294.1 Å³ per formula unit, formation energy -3.987 eV/atom

---

## Reactions of Na2O with oxides of group 14 (±0.1 eV)

| element | reaction | reaction energy per formula unit formed (eV) |
| --- | --- | --- |
| C | CO2 + Na2O -> Na2CO3 | -3.09 |
| Si | SiO2 + Na2O -> Na2SiO3 | -2.25 |
| Ge | GeO2 + Na2O -> Na2GeO3 | -2.19 |
| Sn | SnO2 + Na2O -> Na2SnO3 | -1.86 |
| Pb | PbO2 + Na2O -> Na2PbO3 | -2.02 |

---

## Reactions of SrO with oxides of the 3d metals (±11 kJ/mol)

Sc: reaction Sc2O3 + SrO -> SrSc2O4; energy per formula unit of product -31 kJ/mol. Cr: reaction Cr2O3 + SrO -> SrCr2O4; energy per formula unit of product -65 kJ/mol. Fe: reaction Fe2O3 + SrO -> SrFe2O4; energy per formula unit of product -33 kJ/mol.

---

## Reactions of Nd2O3 with oxides of group 14 (±3 kcal/mol)

| element | reaction | reaction energy per formula unit formed (kcal/mol) |
| --- | --- | --- |
| C | CO2 + Nd2O3 ⟶ Nd2CO5 | -33 |
| Si | SiO2 + Nd2O3 ⟶ Nd2SiO5 | -26 |
| Ge | GeO2 + Nd2O3 ⟶ Nd2GeO5 | -22 |